## Crystal structures (calculated, from a machine-learned potential, ±6 kJ/mol per atom)

CoH16P4N2O16
Space group P-1 (No. 2), 39 atoms in the conventional cell
Cell: a = 7.031 Å, b = 7.237 Å, c = 7.799 Å, α = 80.27 °, β = 69.34 °, γ = 88.48 °
Co ×1 at 0.0000 0.5000 0.0000; neighbours 6 O at 2.07–2.13 Å
P ×2 at 0.1500 0.7378 0.2652; neighbours 4 O at 1.49–1.59 Å
P ×2 at 0.2617 0.2147 0.7377; neighbours 4 O at 1.49–1.60 Å
H ×2 at 0.3601 0.1643 0.1940; neighbours 1 N at 1.02 Å
H ×2 at 0.3231 0.3953 0.1716; neighbours 1 N at 1.03 Å
H ×2 at 0.4315 0.2913 0.3222; neighbours 1 N at 1.03 Å
H ×2 at 0.4402 0.6830 0.9069; neighbours 1 N at 1.03 Å
H ×2 at 0.8902 0.2963 0.3428; neighbours 1 O at 0.98 Å
H ×2 at 0.8741 0.1632 0.2067; neighbours 1 O at 0.98 Å
H ×2 at 0.5799 0.2819 0.5673; neighbours 1 O at 1.01 Å
H ×2 at 0.2457 0.9753 0.0387; neighbours 1 O at 1.02 Å
N ×2 at 0.5814 0.7080 0.8051; neighbours 4 H at 1.02 Å
O ×2 at 0.9447 0.2744 0.2145; neighbours 2 H at 0.98 Å, 1 Co at 2.07 Å
O ×2 at 0.9117 0.7661 0.3528; neighbours 2 P at 1.59 Å
O ×2 at 0.2503 0.9368 0.1687; neighbours 1 H at 1.02 Å, 1 P at 1.57 Å
O ×2 at 0.7526 0.9824 0.1595; neighbours 1 P at 1.50 Å
O ×2 at 0.2159 0.6682 0.4253; neighbours 1 P at 1.49 Å
O ×2 at 0.5504 0.7547 0.4475; neighbours 1 H at 1.01 Å, 1 P at 1.56 Å
O ×2 at 0.7484 0.6331 0.1521; neighbours 1 P at 1.49 Å, 1 Co at 2.07 Å
O ×2 at 0.8104 0.3850 0.8811; neighbours 1 P at 1.51 Å, 1 Co at 2.13 Å
Volume 365.7 Å³ per formula unit, formation energy -5717 kJ/mol

---

ThOsIr
Space group Imma (No. 74), 12 atoms in the conventional cell
Cell: a = 5.205 Å, b = 5.480 Å, c = 7.872 Å
Th ×4 at 0.5000 0.7500 0.8766; neighbours 6 Ir at 3.10–3.27 Å, 6 Os at 3.19–3.21 Å, 4 Th at 3.28–3.36 Å
Ir ×4 at 0.0000 0.5000 0.0000; neighbours 4 Os at 2.73 Å, 2 Ir at 2.74 Å, 6 Th at 3.10–3.27 Å
Os ×4 at 0.2500 0.7500 0.2500; neighbours 2 Os at 2.60 Å, 4 Ir at 2.73 Å, 6 Th at 3.19–3.21 Å
Volume 56.1 Å³ per formula unit, formation energy -143 kJ/mol

---

Cd11C2N10
Space group P4_2/mnm (No. 136), 46 atoms in the conventional cell
Cell: a = 14.086 Å, c = 3.363 Å
Cd ×2 at 0.0000 0.0000 0.5000; neighbours 6 N at 2.36–2.68 Å
Cd ×8 at 0.4819 0.2932 0.5000; neighbours 5 N at 2.25–2.56 Å
Cd ×4 at 0.1627 0.1627 0.5000; neighbours 4 N at 2.31 Å
Cd ×8 at 0.8889 0.4030 0.5000; neighbours 3 N at 2.18–2.28 Å
C ×4 at 0.8033 0.1967 0.5000; neighbours 2 N at 1.22 Å
N ×4 at 0.5830 0.4170 0.5000; neighbours 6 Cd at 2.25–2.36 Å
N ×8 at 0.9835 0.6851 0.5000; neighbours 5 Cd at 2.18–2.32 Å
N ×4 at 0.7419 0.2581 0.5000; neighbours 1 C at 1.22 Å, 2 Cd at 2.31 Å
N ×4 at 0.8655 0.1345 0.5000; neighbours 1 C at 1.24 Å, 5 Cd at 2.56–2.68 Å
Volume 333.6 Å³ per formula unit, formation energy 886 kJ/mol

---

KNi4P3O12
Space group Pnnm (No. 58), 80 atoms in the conventional cell
Cell: a = 9.435 Å, b = 16.141 Å, c = 6.118 Å
K ×4 at 0.1990 0.0328 0.0000; neighbours 10 O at 2.71–3.55 Å
Ni ×4 at 0.0353 0.5923 0.0000; neighbours 5 O at 1.94–2.06 Å
Ni ×4 at 0.5107 0.3572 0.0000; neighbours 6 O at 1.95–2.18 Å
Ni ×8 at 0.2505 0.2958 0.2505; neighbours 6 O at 2.01–2.28 Å
P ×4 at 0.4584 0.1623 0.0000; neighbours 4 O at 1.50–1.60 Å
P ×4 at 0.0461 0.2208 0.0000; neighbours 4 O at 1.53–1.58 Å
P ×4 at 0.2944 0.4635 0.0000; neighbours 4 O at 1.50–1.56 Å
O ×4 at 0.6211 0.1741 0.0000; neighbours 1 P at 1.55 Å, 2 Ni at 2.01 Å
O ×4 at 0.1159 0.7738 0.0000; neighbours 1 P at 1.53 Å, 2 Ni at 2.01 Å
O ×8 at 0.4096 0.1171 0.2015; neighbours 1 P at 1.50 Å, 1 Ni at 1.94 Å, 1 K at 2.71 Å
O ×4 at 0.1085 0.3115 0.0000; neighbours 1 P at 1.58 Å, 3 Ni at 2.05 Å
O ×4 at 0.3865 0.2524 0.0000; neighbours 1 P at 1.60 Å, 3 Ni at 2.06–2.12 Å
O ×4 at 0.6345 0.4537 0.0000; neighbours 1 P at 1.50 Å, 1 Ni at 1.95 Å, 2 K at 3.13 Å
O ×8 at 0.3412 0.4094 0.1987; neighbours 1 P at 1.56 Å, 2 Ni at 2.05–2.18 Å, 1 K at 2.74 Å
O ×8 at 0.1066 0.1832 0.2092; neighbours 1 P at 1.53 Å, 2 Ni at 2.10–2.28 Å, 1 K at 2.88 Å
O ×4 at 0.1342 0.4796 0.0000; neighbours 1 P at 1.53 Å, 2 Ni at 1.98–2.05 Å, 2 K at 3.55 Å
Volume 232.9 Å³ per formula unit, formation energy -4071 kJ/mol

---

CaSm4Mo4O14
Space group R3m (No. 160), 69 atoms in the conventional cell
Cell: a = 7.430 Å, c = 18.618 Å
Ca ×3 at 0.6667 0.3333 0.0808; neighbours 7 O at 2.24–2.39 Å
Sm ×9 at 0.1573 0.8427 0.3159; neighbours 8 O at 2.28–3.20 Å
Sm ×3 at 0.3333 0.6667 0.1619; neighbours 8 O at 2.29–2.51 Å
Mo ×3 at 0.0000 0.0000 0.0046; neighbours 6 O at 2.16 Å
Mo ×9 at 0.8377 0.6753 0.1698; neighbours 6 O at 2.03–2.11 Å
O ×9 at 0.5267 0.4733 0.1524; neighbours 2 Mo at 2.06 Å, 1 Ca at 2.24 Å, 2 Sm at 2.50–3.20 Å
O ×9 at 0.7133 0.8567 0.1932; neighbours 2 Mo at 2.03 Å, 2 Sm at 2.29–2.51 Å
O ×3 at 0.3333 0.6667 0.0387; neighbours 4 Sm at 2.28–2.29 Å
O ×9 at 0.8493 0.1507 0.0569; neighbours 2 Mo at 2.11–2.17 Å, 1 Ca at 2.39 Å, 2 Sm at 2.69 Å
O ×9 at 0.8119 0.6239 0.2793; neighbours 2 Mo at 2.07–2.16 Å, 2 Sm at 2.35 Å
O ×3 at 0.3333 0.6667 0.2885; neighbours 4 Sm at 2.32–2.36 Å, 1 Ca at 2.34 Å
Volume 296.7 Å³ per formula unit, formation energy -5858 kJ/mol
Same arrangement of atoms: LiSc4Si4O14, LiIn4Ge4O14

---

AlN4F12
Space group P1 (No. 1), 34 atoms in the conventional cell
Cell: a = 7.995 Å, b = 8.138 Å, c = 10.264 Å, α = 73.49 °, β = 67.46 °, γ = 76.04 °
Al ×1 at 0.1244 0.8793 0.1246; neighbours 2 F at 1.87 Å
Al ×1 at 0.2744 0.1988 0.0717; neighbours 2 F at 1.87 Å
N ×1 at 0.5709 0.7499 0.3600; neighbours 3 F at 1.37 Å
N ×1 at 0.7478 0.3525 0.4284; neighbours 3 F at 1.37 Å
N ×1 at 0.3086 0.3394 0.4606; neighbours 3 F at 1.37 Å
N ×1 at 0.4856 0.9168 0.6736; neighbours 3 F at 1.36 Å
N ×1 at 0.7305 0.5284 0.9917; neighbours 3 F at 1.37 Å
N ×1 at 0.3738 0.4423 0.7201; neighbours 2 F at 1.35 Å
N ×1 at 0.8054 0.0063 0.8275; neighbours 3 F at 1.36 Å
N ×1 at 0.9830 0.7264 0.5325; neighbours 2 F at 1.35 Å
F ×1 at 0.2221 0.5600 0.7529; neighbours 1 N at 1.35 Å
F ×1 at 0.3240 0.1834 0.4276; neighbours 1 N at 1.37 Å
F ×1 at 0.7481 0.2222 0.3676; neighbours 1 N at 1.37 Å
F ×1 at 0.2460 0.4531 0.3566; neighbours 1 N at 1.37 Å
F ×1 at 0.9064 0.8945 0.5112; neighbours 1 N at 1.35 Å
F ×1 at 0.8477 0.6422 0.5497; neighbours 1 N at 1.35 Å
F ×1 at 0.3938 0.7628 0.4528; neighbours 1 N at 1.37 Å
F ×1 at 0.8245 0.2637 0.5316; neighbours 1 N at 1.37 Å
F ×1 at 0.9323 0.8634 0.7964; neighbours 1 N at 1.37 Å
F ×1 at 0.7116 0.9492 0.9715; neighbours 1 N at 1.38 Å
F ×1 at 0.5074 0.5243 0.7106; neighbours 1 N at 1.35 Å
F ×1 at 0.8837 0.5308 0.0200; neighbours 1 N at 1.37 Å
F ×1 at 0.4881 0.0858 0.6697; neighbours 1 N at 1.37 Å
F ×1 at 0.5564 0.6911 0.2527; neighbours 1 N at 1.37 Å
F ×1 at 0.3023 0.9104 0.7228; neighbours 1 N at 1.36 Å
F ×1 at 0.8046 0.4848 0.8596; neighbours 1 N at 1.37 Å
F ×1 at 0.8887 0.4327 0.3248; neighbours 1 N at 1.37 Å
F ×1 at 0.1538 0.3363 0.5803; neighbours 1 N at 1.37 Å
F ×1 at 0.5886 0.9199 0.2960; neighbours 1 N at 1.37 Å
F ×1 at 0.1738 0.0860 0.9892; neighbours 2 Al at 1.87 Å
F ×1 at 0.9091 0.1133 0.8328; neighbours 1 N at 1.36 Å
F ×1 at 0.5321 0.8320 0.7942; neighbours 1 N at 1.38 Å
F ×1 at 0.2253 0.9914 0.2073; neighbours 2 Al at 1.87 Å
F ×1 at 0.6752 0.3764 0.0814; neighbours 1 N at 1.37 Å
Volume 292.4 Å³ per formula unit, formation energy -740 kJ/mol